## Crystal structures (calculated, machine-learned potential, ±1.2 kcal/mol per atom)

### Cs2HgCl4
Space group P2_12_12_1 (No. 19), 28 atoms in the conventional cell
Cell: a = 7.433 Å, b = 9.760 Å, c = 13.222 Å
Cs ×4 at 0.5076 0.7309 0.8250; neighbours 9 Cl at 3.42–4.13 Å
Cs ×4 at 0.4931 0.8658 0.4215; neighbours 9 Cl at 3.42–4.48 Å
Hg ×4 at 0.4992 0.4624 0.4223; neighbours 4 Cl at 2.43–2.51 Å
Cl ×4 at 0.9977 0.4298 0.0945; neighbours 1 Hg at 2.51 Å, 5 Cs at 3.43–3.84 Å
Cl ×4 at 0.9769 0.7853 0.9095; neighbours 1 Hg at 2.43 Å, 4 Cs at 3.42–4.13 Å
Cl ×4 at 0.7415 0.4184 0.8424; neighbours 1 Hg at 2.49 Å, 5 Cs at 3.42–4.48 Å
Cl ×4 at 0.2699 0.4267 0.8496; neighbours 1 Hg at 2.47 Å, 4 Cs at 3.42–3.59 Å
Volume 239.8 Å³ per formula unit, formation energy -274 kcal/mol

### MgPrBi2O6
Space group C2 (No. 5), 20 atoms in the conventional cell
Cell: a = 9.942 Å, b = 5.941 Å, c = 6.029 Å, β = 124.42 °
Pr ×2 at 0.5000 0.9875 0.0000; neighbours 6 O at 2.19–2.31 Å
Mg ×2 at 0.5000 0.4904 0.5000; neighbours 6 O at 2.06–2.18 Å
Bi ×4 at 0.2546 0.9076 0.2894; neighbours 4 O at 2.13–2.86 Å
O ×4 at 0.9408 0.7743 0.7001; neighbours 1 Mg at 2.06 Å, 1 Bi at 2.13 Å, 1 Pr at 2.31 Å
O ×4 at 0.5617 0.7648 0.3336; neighbours 1 Bi at 2.13 Å, 1 Mg at 2.18 Å, 1 Pr at 2.19 Å
O ×4 at 0.2435 0.0642 0.8305; neighbours 1 Mg at 2.14 Å, 2 Bi at 2.17–2.86 Å, 1 Pr at 2.19 Å
Volume 146.9 Å³ per formula unit, formation energy -481 kcal/mol

### LaO3
Space group P2_1/m (No. 11), 8 atoms in the conventional cell
Cell: a = 4.256 Å, b = 4.161 Å, c = 6.939 Å, β = 93.41 °
La ×2 at 0.7694 0.2500 0.6716; neighbours 9 O at 2.36–3.35 Å
O ×2 at 0.2547 0.2500 0.5247; neighbours 4 La at 2.36–2.49 Å
O ×2 at 0.0060 0.2500 0.1406; neighbours 1 O at 1.34 Å, 3 La at 2.61–3.35 Å
O ×2 at 0.3150 0.2500 0.1123; neighbours 1 O at 1.34 Å, 2 La at 2.60 Å
Volume 61.3 Å³ per formula unit, formation energy -203 kcal/mol

### Tm2Pd2Si
Space group Pnnm (No. 58), 20 atoms in the conventional cell
Cell: a = 7.310 Å, b = 13.598 Å, c = 4.114 Å
Tm ×4 at 0.5324 0.3736 0.0000; neighbours 7 Pd at 2.98–3.07 Å, 2 Si at 3.06–3.11 Å, 8 Tm at 3.36–4.73 Å
Tm ×4 at 0.4495 0.1303 0.0000; neighbours 5 Pd at 2.81–3.11 Å, 4 Si at 2.90–3.08 Å, 8 Tm at 3.36–4.73 Å
Si ×4 at 0.1558 0.4711 0.0000; neighbours 3 Pd at 2.38–2.63 Å, 1 Si at 2.41 Å, 6 Tm at 2.90–3.11 Å
Pd ×4 at 0.1661 0.2777 0.0000; neighbours 1 Si at 2.63 Å, 6 Tm at 2.88–3.07 Å
Pd ×4 at 0.1807 0.9829 0.0000; neighbours 2 Si at 2.38 Å, 1 Pd at 2.68 Å, 6 Tm at 2.81–3.11 Å
Volume 102.2 Å³ per formula unit, formation energy -93 kcal/mol

### Ba21Al40
Space group P31m (No. 157), 61 atoms in the conventional cell
Cell: a = 10.516 Å, c = 17.168 Å
Ba ×3 at 0.0000 0.3329 0.3909; neighbours 12 Al at 3.48–3.69 Å, 4 Ba at 3.69–3.72 Å
Ba ×2 at 0.6667 0.3333 0.3202; neighbours 12 Al at 3.52–3.60 Å, 4 Ba at 3.68–3.71 Å
Ba ×3 at 0.6700 0.0000 0.6805; neighbours 12 Al at 3.48–3.59 Å, 4 Ba at 3.65–3.87 Å
Ba ×1 at 0.0000 0.0000 0.1071; neighbours 10 Al at 3.52 Å, 7 Ba at 3.69–5.09 Å
Ba ×3 at 0.0000 0.3217 0.6075; neighbours 13 Al at 3.48–3.77 Å, 4 Ba at 3.65–3.87 Å
Ba ×3 at 0.3302 0.0000 0.0017; neighbours 12 Al at 3.85–4.11 Å, 6 Ba at 3.92–3.98 Å
Ba ×2 at 0.3333 0.6667 0.1056; neighbours 10 Al at 3.47–3.54 Å, 7 Ba at 3.68–5.05 Å
Ba ×3 at 0.0000 0.6652 0.8932; neighbours 10 Al at 3.49–3.58 Å, 7 Ba at 3.65–5.09 Å
Ba ×1 at 0.0000 0.0000 0.3222; neighbours 13 Al at 3.48–3.70 Å, 4 Ba at 3.69 Å
Al ×6 at 0.3354 0.5204 0.5093; neighbours 4 Al at 2.63–2.92 Å, 6 Ba at 3.50–3.67 Å
Al ×6 at 0.1554 0.3334 0.2108; neighbours 4 Al at 2.71–2.84 Å, 6 Ba at 3.50–3.94 Å
Al ×6 at 0.4985 0.1623 0.7850; neighbours 4 Al at 2.70–2.96 Å, 6 Ba at 3.53–4.11 Å
Al ×3 at 0.4897 0.0000 0.2118; neighbours 4 Al at 2.71–2.84 Å, 6 Ba at 3.49–3.98 Å
Al ×1 at 0.0000 0.0000 0.5325; neighbours 4 Al at 2.71 Å, 4 Ba at 3.61 Å
Al ×2 at 0.3333 0.6667 0.9034; neighbours 3 Al at 2.70 Å, 7 Ba at 3.47–3.91 Å
Al ×3 at 0.1929 0.0000 0.7940; neighbours 4 Al at 2.69–2.79 Å, 6 Ba at 3.48–3.85 Å
Al ×3 at 0.0000 0.6695 0.3295; neighbours 4 Al at 2.72–2.77 Å, 6 Ba at 3.48–3.69 Å
Al ×3 at 0.2425 0.2425 0.4787; neighbours 4 Al at 2.63–2.72 Å, 6 Ba at 3.48–3.77 Å
Al ×3 at 0.0000 0.6658 0.0967; neighbours 3 Al at 2.71 Å, 7 Ba at 3.49–3.89 Å
Al ×2 at 0.3333 0.6667 0.6537; neighbours 6 Al at 2.87–2.92 Å, 6 Ba at 3.55–3.66 Å
Al ×1 at 0.0000 0.0000 0.9014; neighbours 3 Al at 2.74 Å, 7 Ba at 3.52–3.88 Å
Al ×1 at 0.0000 0.0000 0.6911; neighbours 4 Al at 2.69–2.72 Å, 6 Ba at 3.48–3.68 Å
Volume 1644.1 Å³ per formula unit, formation energy -449 kcal/mol

### TmRe2
Space group P6_3/mmc (No. 194), 12 atoms in the conventional cell
Cell: a = 5.355 Å, c = 8.722 Å
Tm ×4 at 0.3333 0.6667 0.4378; neighbours 12 Re at 3.11–3.14 Å, 4 Tm at 3.28 Å
Re ×2 at 0.0000 0.0000 0.5000; neighbours 6 Re at 2.70 Å, 6 Tm at 3.14 Å
Re ×6 at 0.8291 0.1709 0.2500; neighbours 6 Re at 2.61–2.75 Å, 6 Tm at 3.11–3.14 Å
Volume 54.1 Å³ per formula unit, formation energy -18 kcal/mol
Same arrangement of atoms: ScOs2, YCu2, TbRu2, YbMn2

### K3TmF6
Space group I4/mmm (No. 139), 20 atoms in the conventional cell
Cell: a = 6.886 Å, c = 9.088 Å
K ×4 at 0.0000 0.5000 0.2500; neighbours 4 F at 2.63 Å
K ×2 at 0.0000 0.0000 0.5000; neighbours 2 F at 2.39 Å
Tm ×2 at 0.5000 0.5000 0.5000; neighbours 6 F at 2.12–2.15 Å
F ×8 at 0.3085 0.0000 0.0000; neighbours 1 Tm at 2.12 Å, 2 K at 2.63 Å
F ×4 at 0.5000 0.5000 0.7371; neighbours 1 Tm at 2.15 Å, 1 K at 2.39 Å
Volume 215.5 Å³ per formula unit, formation energy -795 kcal/mol
Same arrangement of atoms: K3TbF6, K3SmF6, K3ErF6, K3UF6

### LuNiGe3
Space group Cmmm (No. 65), 20 atoms in the conventional cell
Cell: a = 4.023 Å, b = 21.305 Å, c = 3.991 Å
Lu ×4 at 0.0000 0.3314 0.5000; neighbours 10 Ge at 3.02–3.15 Å, 4 Ni at 3.08 Å, 6 Lu at 3.99–4.02 Å
Ni ×4 at 0.0000 0.1117 0.0000; neighbours 5 Ge at 2.25–2.32 Å, 4 Lu at 3.08 Å
Ge ×4 at 0.0000 0.2172 0.0000; neighbours 1 Ni at 2.25 Å, 2 Ge at 2.45 Å, 6 Lu at 3.02–3.15 Å
Ge ×4 at 0.0000 0.0574 0.5000; neighbours 2 Ni at 2.31 Å, 5 Ge at 2.45–2.83 Å, 2 Lu at 3.11 Å
Ge ×4 at 0.0000 0.4424 0.0000; neighbours 2 Ni at 2.32 Å, 5 Ge at 2.46–2.83 Å, 2 Lu at 3.09 Å
Volume 85.5 Å³ per formula unit, formation energy -66 kcal/mol